Average voltages against Li, lowest structures at 0 K (calculated)

- SnS2O8: step SnS2O8 to LiSnS2O8, Li per unit of it 0 to 1, voltage against Li metal 3.59 V, ± 0.14 V
- TiS2O8: step TiS2O8 to LiTiS2O8, Li per unit of it 0 to 1, voltage against Li metal 3.83 V, ± 0.14 V
- VS2O8: step VS2O8 to LiVS2O8, Li per unit of it 0 to 1, voltage against Li metal 4.94 V, ± 0.14 V
- VS2O8: step LiVS2O8 to Li2VS2O8, Li per unit of it 1 to 2, voltage against Li metal 2.99 V, ± 0.15 V
- VS3O12: step LiVS3O12 to Li3VS3O12, Li per unit of it 1 to 3, voltage against Li metal 4.61 V, ± 0.14 V
- V2S3O12: step V2S3O12 to LiV2S3O12, Li per unit of it 0 to 1, voltage against Li metal 2.73 V, ± 0.17 V
- Y2Ti2S2O5: step Y2Ti2S2O5 to Li2Y14Ti14S14O35, Li per unit of it 0 to 0.29, voltage against Li metal 1.12 V, ± 0.3 V
- Y2Ti2S2O5: step Li2Y14Ti14S14O35 to Li3Y14Ti14S14O35, Li per unit of it 0.29 to 0.43, voltage against Li metal 1.02 V, ± 0.5 V
- Y2Ti2S2O5: step Li3Y14Ti14S14O35 to LiY4Ti4S4O10, Li per unit of it 0.43 to 0.5, voltage against Li metal 0.90 V, ± 1.1 V

* * *

Average voltages against Li, lowest structures at 0 K (±0.12 V)

composition without Li  step                       Li per unit of it  voltage against Li metal (V)
CuFeS2                  CuFeS2 to LiCuFeS2         0 to 1             1.75
CuS                     CuS to LiCuS               0 to 1             2.16
CuS2                    CuS2 to Li3CuS2            0 to 3             2.26
CuTi16S32               CuTi16S32 to Li8CuTi16S32  0 to 8             2.22
FeS2                    FeS2 to Li3Fe2S4           0 to 1.5           1.85
FeS2                    Li3Fe2S4 to Li2FeS2        1.5 to 2           1.73
FeS4                    Li5FeS4 to Li6FeS4         5 to 6             2.01

* * *

composition without Li: Fe2S3, MoS2, Mo3S4, Mo3S4, NbS2, NbS2, NbS2, Ni9S10, TaS2, TaS2
step: Li3Fe4S6 to Li2Fe2S3, MoS2 to LiMoS2, LiMo6S8 to Li7Mo12S16, Li7Mo12S16 to Li2Mo3S4, NbS2 to Li9Nb14S28, Li9Nb14S28 to Li5Nb7S14, Li5Nb7S14 to LiNbS2, Ni9S10 to LiNi9S10, TaS2 to Li2Ta3S6, Li2Ta3S6 to LiTaS2
Li per unit of it: 1.5 to 2, 0 to 1, 0.5 to 1.75, 1.75 to 2, 0 to 0.64, 0.64 to 0.71, 0.71 to 1, 0 to 1, 0 to 0.67, 0.67 to 1
voltage against Li metal (V): 2.02, 1.68, 2.17, 1.95, 2.72, 2.57, 2.18, 2.03, 2.55, 1.91
± (V): 0.15, 0.12, 0.13, 0.3, 0.13, 0.4, 0.15, 0.18, 0.13, 0.14

* * *

Average voltages against Li, lowest structures at 0 K (±0.13 V)

composition without Li  step                 Li per unit of it  voltage against Li metal (V)
ZrS2                    ZrS2 to LiZr2S4      0 to 0.5           1.89
ZrS2                    LiZr2S4 to LiZrS2    0.5 to 1           1.34
NbSe2                   NbSe2 to LiNbSe2     0 to 1             2.15
TiSe2                   TiSe2 to LiTi3Se6    0 to 0.33          1.98
TiSe2                   LiTi3Se6 to LiTiSe2  0.33 to 1          1.90

* * *

Average voltages against Ca, lowest structures at 0 K (±0.12 V)

composition without Ca	step	Ca per unit of it	voltage against Ca metal (V)
CoP	CoP to CaCo2P2	0 to 0.5	1.00

* * *

- CuP: step CaCu2P2 to CaCuP, Ca per unit of it 0.5 to 1, voltage against Ca metal 1.30 V
- FeP: step FeP to CaFe2P2, Ca per unit of it 0 to 0.5, voltage against Ca metal 0.93 V
- MnP: step MnP to CaMn2P2, Ca per unit of it 0 to 0.5, voltage against Ca metal 1.00 V
- NiP: step NiP to CaNi2P2, Ca per unit of it 0 to 0.5, voltage against Ca metal 1.33 V
- RuP: step RuP to CaRu2P2, Ca per unit of it 0 to 0.5, voltage against Ca metal 1.12 V
- Cs2SnCl6: step Cs2SnCl6 to Cs2CaSnCl6, Ca per unit of it 0 to 1, voltage against Ca metal 2.45 V